## Solid-state reactions, energies at 0 K (computed, machine-learned potential)

4 LaBr3 + 3 HfI4 ⟶ 4 LaI3 + 3 HfBr4   50 ± 5 kcal/mol
3 Na2Se + Y2S3 ⟶ 3 Na2S + Y2Se3   24 ± 10 kcal/mol
Y2S3 + 2 NdI3 ⟶ 2 YI3 + Nd2S3   -16 ± 7 kcal/mol
2 Ag3N + La2Te3 ⟶ 3 Ag2Te + 2 LaN   -95 ± 10 kcal/mol


Li2S + CaI2 = 2 LiI + CaS
Formation energies (kJ/mol): Li2S -447; CaI2 -537; LiI -272; CaS -475.
ΔE = 2×(-272) + 1×(-475) − 1×(-447) − 1×(-537) = -35 ± 13 kJ/mol

2 Na3N + Lu2Se3 = 3 Na2Se + 2 LuN
Formation energies (kJ/mol): Na3N 79; Lu2Se3 -1023; Na2Se -367; LuN -387.
ΔE = 3×(-367) + 2×(-387) − 2×(79) − 1×(-1023) = -1010 ± 40 kJ/mol


Cd3N2 + Nd2O3 = 3 CdO + 2 NdN   2.05 ± 0.3 eV
3 Rb2O + 2 ScCl3 = 6 RbCl + Sc2O3   -17.26 ± 0.3 eV
3 Ag2S + Sc2Se3 = 3 Ag2Se + Sc2S3   -1.59 ± 0.4 eV
3 ZnBr2 + Sc2S3 = 3 ZnS + 2 ScBr3   0.02 ± 0.3 eV
3 BaBr2 + 2 LaCl3 = 3 BaCl2 + 2 LaBr3   0.29 ± 0.12 eV
3 MgS + Ca3N2 = Mg3N2 + 3 CaS   -4.62 ± 0.4 eV